Relaxed crystal structure (calculated, from a machine-learned potential, ±3 kJ/mol per atom)

Cs2AgSbF6
Space group Fm-3m (No. 225), 40 atoms in the conventional cell
Cell: a = 9.207 Å
Cs ×8 at 0.7500 0.2500 0.7500; neighbours 12 F at 3.26 Å
Ag ×4 at 0.5000 0.0000 0.0000; neighbours 6 F at 2.43 Å
Sb ×4 at 0.0000 0.0000 0.0000; neighbours 6 F at 2.18 Å
F ×24 at 0.5000 0.0000 0.7365; neighbours 1 Sb at 2.18 Å, 1 Ag at 2.43 Å, 4 Cs at 3.26 Å
Volume 195.1 Å³ per formula unit, formation energy -2301 kJ/mol

Relaxed crystal structures (±5 kJ/mol per atom)

### CdVO3
Space group Pnma (No. 62), 20 atoms in the conventional cell
Cell: a = 14.292 Å, b = 3.571 Å, c = 5.192 Å
V ×4 at 0.9193 0.2500 0.0834; neighbours 5 O at 1.66–1.97 Å
Cd ×4 at 0.6811 0.2500 0.1366; neighbours 6 O at 2.18–2.43 Å
O ×4 at 0.6944 0.7500 0.3939; neighbours 1 V at 1.90 Å, 3 Cd at 2.18–2.24 Å
O ×4 at 0.8910 0.2500 0.3936; neighbours 1 V at 1.66 Å, 2 Cd at 2.42 Å
O ×4 at 0.0567 0.2500 0.0455; neighbours 3 V at 1.94–1.97 Å, 1 Cd at 2.43 Å
Volume 66.2 Å³ per formula unit, formation energy -1002 kJ/mol

---

### CsTiCl3
Space group P6_3/mmc (No. 194), 10 atoms in the conventional cell
Cell: a = 7.195 Å, c = 6.071 Å
Cs ×2 at 0.6667 0.3333 0.2500; neighbours 12 Cl at 3.60–3.71 Å
Ti ×2 at 0.0000 0.0000 0.5000; neighbours 6 Cl at 2.52 Å
Cl ×6 at 0.8383 0.6766 0.7500; neighbours 2 Ti at 2.52 Å, 4 Cs at 3.60–3.71 Å
Volume 136.1 Å³ per formula unit, formation energy -992 kJ/mol
Same arrangement of atoms: RbNiBr3, RbMnBr3, BaTaSe3, RbNiCl3

---

### Sm2TiGe2
Space group P-3m1 (No. 164), 5 atoms in the conventional cell
Cell: a = 3.978 Å, c = 8.995 Å
Sm ×2 at 0.6667 0.3333 0.1671; neighbours 3 Ge at 2.86 Å, 3 Ti at 3.77 Å, 9 Sm at 3.78–3.98 Å
Ti ×1 at 0.0000 0.0000 0.5000; neighbours 6 Ge at 2.63 Å, 6 Sm at 3.77 Å, 6 Ti at 3.98 Å
Ge ×2 at 0.6667 0.3333 0.6434; neighbours 3 Ti at 2.63 Å, 3 Sm at 2.86 Å
Volume 123.2 Å³ per formula unit, formation energy -237 kJ/mol

---

### Hg2H6CN3Cl5
Space group C222_1 (No. 20), 68 atoms in the conventional cell
Cell: a = 3.940 Å, b = 15.012 Å, c = 18.183 Å
Hg ×8 at 0.3495 0.3672 0.9637; neighbours 4 Cl at 2.31–2.89 Å
H ×8 at 0.8973 0.4944 0.1889; neighbours 1 N at 1.01 Å
H ×8 at 0.9171 0.2606 0.2064; neighbours 1 N at 1.01 Å
H ×8 at 0.7628 0.3952 0.1512; neighbours 1 N at 1.01 Å
C ×4 at 0.0000 0.3843 0.2500; neighbours 3 N at 1.33 Å
N ×4 at 0.0000 0.2959 0.2500; neighbours 2 H at 1.01 Å, 1 C at 1.33 Å
N ×8 at 0.8581 0.4284 0.1947; neighbours 2 H at 1.01 Å, 1 C at 1.33 Å
Cl ×4 at 0.8542 0.5000 0.0000; neighbours 4 Hg at 2.87–2.89 Å
Cl ×8 at 0.3701 0.3003 0.0795; neighbours 1 Hg at 2.33 Å
Cl ×8 at 0.3450 0.3927 0.8382; neighbours 1 Hg at 2.31 Å
Volume 268.9 Å³ per formula unit, formation energy -904 kJ/mol

---

### Pt3InC
Space group Pm-3m (No. 221), 5 atoms in the conventional cell
Cell: a = 4.190 Å
In ×1 at 0.5000 0.5000 0.5000; neighbours 12 Pt at 2.96 Å
Pt ×3 at 0.0000 0.5000 0.0000; neighbours 2 C at 2.09 Å, 4 In at 2.96 Å, 8 Pt at 2.96 Å
C ×1 at 0.0000 0.0000 0.0000; neighbours 6 Pt at 2.09 Å
Volume 73.6 Å³ per formula unit, formation energy 127 kJ/mol
Same arrangement of atoms: Dy3InC, Ho3InN, Pr3InN, Tm3InN

---

### Mo3WTe2Se2S4
Space group P3m1 (No. 156), 12 atoms in the conventional cell
Cell: a = 3.264 Å, c = 34.027 Å
Te ×1 at 0.0000 0.0000 0.7128; neighbours 3 Mo at 2.67 Å, 6 Te at 3.26 Å
Te ×1 at 0.0000 0.0000 0.6012; neighbours 3 Mo at 2.68 Å, 6 Te at 3.26 Å
Mo ×1 at 0.0000 0.0000 0.0998; neighbours 6 Se at 2.52 Å
Mo ×1 at 0.0000 0.0000 0.4621; neighbours 6 S at 2.43 Å
Mo ×1 at 0.3333 0.6667 0.6571; neighbours 6 Te at 2.67 Å, 6 Mo at 3.26 Å
W ×1 at 0.3333 0.6667 0.2840; neighbours 6 S at 2.43 Å
Se ×1 at 0.3333 0.6667 0.0507; neighbours 3 Mo at 2.52 Å
Se ×1 at 0.3333 0.6667 0.1488; neighbours 3 Mo at 2.52 Å
S ×1 at 0.0000 0.0000 0.3290; neighbours 3 W at 2.43 Å
S ×1 at 0.3333 0.6667 0.4172; neighbours 3 Mo at 2.43 Å
S ×1 at 0.3333 0.6667 0.5070; neighbours 3 Mo at 2.43 Å
S ×1 at 0.0000 0.0000 0.2390; neighbours 3 W at 2.43 Å
Volume 314.0 Å³ per formula unit, formation energy -767 kJ/mol